## Relaxed crystal structures (calculated, ±3 kJ/mol per atom)

### P2N3O8
Space group P2_1/c (No. 14), 52 atoms in the conventional cell
Cell: a = 6.646 Å, b = 10.227 Å, c = 12.022 Å, β = 111.69 °
P ×4 at 0.0075 0.7867 0.5681; neighbours 2 O at 1.47 Å, 2 N at 1.65 Å
P ×4 at 0.6658 0.5280 0.8719; neighbours 2 O at 1.47–1.49 Å, 2 N at 1.64 Å
N ×4 at 0.7958 0.3906 0.9251; neighbours 2 P at 1.65 Å
N ×4 at 0.8035 0.8798 0.4863; neighbours 2 P at 1.64 Å
N ×4 at 0.8699 0.9173 0.8013; neighbours 1 O at 1.07 Å
O ×4 at 0.5010 0.8329 0.8479; neighbours 1 O at 1.27 Å
O ×4 at 0.7401 0.5688 0.7740; neighbours 1 P at 1.49 Å
O ×4 at 0.0228 0.6687 0.5012; neighbours 1 P at 1.47 Å
O ×4 at 0.0039 0.7776 0.6903; neighbours 1 P at 1.48 Å
O ×4 at 0.4046 0.8279 0.9211; neighbours 2 O at 1.27 Å
O ×4 at 0.4355 0.5187 0.8546; neighbours 1 P at 1.47 Å
O ×4 at 0.5171 0.6483 0.5299; neighbours 1 O at 1.27 Å
O ×4 at 0.0245 0.4999 0.6799; neighbours 1 N at 1.07 Å
Volume 189.8 Å³ per formula unit, formation energy -328 kJ/mol

### PNO
Space group P3_2 (No. 145), 9 atoms in the conventional cell
Cell: a = 4.676 Å, c = 5.189 Å
P ×3 at 0.3209 0.1242 0.3282; neighbours 2 N at 1.56 Å, 2 O at 1.58–1.60 Å
N ×3 at 0.7184 0.9367 0.7751; neighbours 2 P at 1.56 Å
O ×3 at 0.4691 0.3773 0.5634; neighbours 2 P at 1.58–1.60 Å
Volume 32.8 Å³ per formula unit, formation energy -366 kJ/mol

### PNO
Space group Cc (No. 9), 36 atoms in the conventional cell
Cell: a = 13.161 Å, b = 4.534 Å, c = 8.421 Å, β = 128.10 °
P ×4 at 0.9968 0.0401 0.7513; neighbours 3 N at 1.57–1.59 Å, 1 O at 1.63 Å
P ×4 at 0.3429 0.7486 0.8611; neighbours 2 N at 1.54 Å, 2 O at 1.60–1.63 Å
P ×4 at 0.1628 0.2452 0.6387; neighbours 1 N at 1.53 Å, 3 O at 1.56 Å
N ×4 at 0.9413 0.2718 0.8187; neighbours 2 P at 1.54–1.57 Å
N ×4 at 0.1157 0.8532 0.9299; neighbours 2 P at 1.53–1.59 Å
N ×4 at 0.8862 0.8491 0.5696; neighbours 2 P at 1.54–1.57 Å
O ×4 at 0.0602 0.2494 0.6751; neighbours 2 P at 1.56–1.63 Å
O ×4 at 0.2801 0.0684 0.8219; neighbours 2 P at 1.57–1.60 Å
O ×4 at 0.2143 0.5686 0.6837; neighbours 2 P at 1.56–1.63 Å
Volume 33.0 Å³ per formula unit, formation energy -357 kJ/mol

### PNO3
Space group Pccn (No. 56), 40 atoms in the conventional cell
Cell: a = 6.205 Å, b = 13.020 Å, c = 8.087 Å
P ×8 at 0.3571 0.1797 0.8378; neighbours 2 O at 1.46 Å, 1 P at 2.26 Å
N ×8 at 0.5642 0.9170 0.6233; neighbours 1 O at 1.14 Å
O ×8 at 0.4112 0.1294 0.6822; neighbours 1 P at 1.46 Å
O ×8 at 0.6048 0.3902 0.8398; neighbours 1 N at 1.14 Å
O ×8 at 0.4754 0.1776 0.9934; neighbours 1 P at 1.46 Å
Volume 81.7 Å³ per formula unit, formation energy -339 kJ/mol

### PNO3
Space group P1 (No. 1), 40 atoms in the conventional cell
Cell: a = 4.526 Å, b = 6.765 Å, c = 17.921 Å, α = 89.90 °, β = 89.86 °, γ = 87.18 °
P ×1 at 0.7084 0.0163 0.9038; neighbours 4 O at 1.43–1.59 Å
P ×1 at 0.2864 0.9819 0.0962; neighbours 4 O at 1.43–1.59 Å
P ×1 at 0.7935 0.4843 0.4037; neighbours 4 O at 1.43–1.59 Å
P ×1 at 0.2119 0.5175 0.5960; neighbours 4 O at 1.43–1.59 Å
P ×1 at 0.8046 0.7561 0.0329; neighbours 4 O at 1.43–1.59 Å
P ×1 at 0.3106 0.2582 0.4671; neighbours 4 O at 1.43–1.59 Å
P ×1 at 0.1901 0.2421 0.9671; neighbours 4 O at 1.43–1.59 Å
P ×1 at 0.6949 0.7437 0.5327; neighbours 4 O at 1.43–1.59 Å
N ×1 at 0.1864 0.9686 0.6819; neighbours 1 N at 1.13 Å
N ×1 at 0.3101 0.5300 0.1826; neighbours 1 N at 1.13 Å
N ×1 at 0.8181 0.0331 0.3185; neighbours 1 N at 1.13 Å
N ×1 at 0.6849 0.4682 0.8179; neighbours 1 N at 1.13 Å
N ×1 at 0.4916 0.4102 0.1805; neighbours 1 N at 1.13 Å, 1 O at 1.18 Å
N ×1 at 0.5033 0.5879 0.8198; neighbours 1 N at 1.13 Å, 1 O at 1.18 Å
N ×1 at 0.0049 0.0884 0.6800; neighbours 1 N at 1.13 Å, 1 O at 1.18 Å
N ×1 at 0.9998 0.9134 0.3203; neighbours 1 N at 1.13 Å, 1 O at 1.18 Å
O ×1 at 0.3139 0.7148 0.8229; neighbours 1 N at 1.18 Å
O ×1 at 0.6809 0.2833 0.1773; neighbours 1 N at 1.18 Å
O ×1 at 0.1893 0.7866 0.3232; neighbours 1 N at 1.18 Å
O ×1 at 0.8156 0.2153 0.6769; neighbours 1 N at 1.18 Å
O ×1 at 0.7973 0.0038 0.8273; neighbours 1 P at 1.43 Å
O ×1 at 0.1976 0.9944 0.1727; neighbours 1 P at 1.43 Å
O ×1 at 0.7061 0.4973 0.3271; neighbours 1 P at 1.43 Å
O ×1 at 0.2993 0.5045 0.6726; neighbours 1 P at 1.43 Å
O ×1 at 0.7557 0.5539 0.0513; neighbours 1 P at 1.43 Å
O ×1 at 0.6212 0.9208 0.0788; neighbours 2 P at 1.58 Å
O ×1 at 0.1279 0.4231 0.4211; neighbours 2 P at 1.58 Å
O ×1 at 0.2622 0.0560 0.4487; neighbours 1 P at 1.43 Å
O ×1 at 0.2388 0.4443 0.9487; neighbours 1 P at 1.43 Å
O ×1 at 0.3736 0.0774 0.9212; neighbours 2 P at 1.58 Å
O ×1 at 0.8775 0.5787 0.5786; neighbours 2 P at 1.58 Å
O ×1 at 0.7434 0.9458 0.5511; neighbours 1 P at 1.43 Å
O ×1 at 0.7458 0.8133 0.9485; neighbours 2 P at 1.58 Å
O ×1 at 0.1283 0.8295 0.0439; neighbours 2 P at 1.58 Å
O ×1 at 0.6345 0.3318 0.4560; neighbours 2 P at 1.58 Å
O ×1 at 0.2502 0.3149 0.5514; neighbours 2 P at 1.58 Å
O ×1 at 0.2490 0.1848 0.0515; neighbours 2 P at 1.58 Å
O ×1 at 0.8664 0.1685 0.9561; neighbours 2 P at 1.58 Å
O ×1 at 0.3709 0.6702 0.5437; neighbours 2 P at 1.58 Å
O ×1 at 0.7553 0.6870 0.4483; neighbours 2 P at 1.58 Å
Volume 68.5 Å³ per formula unit, formation energy -714 kJ/mol

### PNO4
Space group Cc (No. 9), 24 atoms in the conventional cell
Cell: a = 5.808 Å, b = 8.156 Å, c = 7.964 Å, β = 110.85 °
P ×4 at 0.5914 0.6256 0.5004; neighbours 4 O at 1.44–1.81 Å
N ×4 at 0.4791 0.1259 0.4989; neighbours 2 O at 1.27 Å
O ×4 at 0.9855 0.9636 0.4850; neighbours 1 P at 1.44 Å
O ×4 at 0.5006 0.7876 0.5165; neighbours 1 P at 1.44 Å
O ×4 at 0.4159 0.1179 0.6358; neighbours 1 N at 1.27 Å, 1 P at 1.81 Å
O ×4 at 0.7810 0.6337 0.3630; neighbours 1 N at 1.27 Å, 1 P at 1.81 Å
Volume 88.1 Å³ per formula unit, formation energy -539 kJ/mol